# Lowest-energy products of mixtures of solids, 0 K (computed, machine-learned potential)

EuSe + U: no products of lower energy found

PbS + ReS2: no products of lower energy found

CaCl2 + WCl6: no products of lower energy found

GdN + Cr: no products of lower energy found

3 NiSe + SnSe2 ⟶ Ni3Se4 + SnSe
Formation energies (kcal/mol): NiSe −19; SnSe2 −30; Ni3Se4 −65; SnSe −23.
ΔE = 1×(−65) + 1×(−23) − 3×(−19) − 1×(−30) = −1 ± 6 kcal/mol

TcO2 + Hg: no products of lower energy found

* * *

# Selenides of Eu (±0.7 kcal/mol per atom of the compound)

- EuSe: Se per Eu 1.00, formation energy per Eu -109 kcal/mol, formation energy per Se -109 kcal/mol
- EuSe2: Se per Eu 2.00, formation energy per Eu -108 kcal/mol, formation energy per Se -54 kcal/mol

EuSe + Se -> EuSe2: 1 ± 3 kcal/mol, or 1 per Se

* * *

# Polymorphs of BaSrEuSeO6 (±7 meV/atom)

a) F-43m, 140.0 Å³ per formula unit, relative energy 5 meV/atom
   Ba: 12 O at 2.93 Å
   Sr: 6 O at 2.33 Å
   Eu: 12 O at 2.93 Å
   Se: 6 O at 1.79 Å
   O: 1 Se at 1.79 Å, 1 Sr at 2.33 Å, 2 Ba at 2.93 Å, 2 Eu at 2.93 Å

b) P222, 140.0 Å³ per formula unit, relative energy 0 meV/atom
   Ba: 12 O at 2.76–3.20 Å
   Sr: 6 O at 2.33–2.37 Å
   Eu: 12 O at 2.66–3.18 Å
   Se: 6 O at 1.79–1.80 Å
   O: 1 Se at 1.79–1.80 Å, 1 Sr at 2.33–2.37 Å, 1 to 3 Ba at 2.76–3.20 Å, 1 to 3 Eu at 2.66–3.18 Å